Crystal structures (calculated, ±0.05 eV per atom)

K3SnCPO7
Space group P2_1/m (No. 11), 26 atoms in the conventional cell
Cell: a = 6.127 Å, b = 7.004 Å, c = 9.782 Å, β = 95.16 °
K ×2 at 0.2215 0.2500 0.9191; neighbours 7 O at 2.73–3.43 Å
K ×4 at 0.7085 0.9948 0.7374; neighbours 6 O at 2.52–2.91 Å
Sn ×2 at 0.1853 0.7500 0.6279; neighbours 5 O at 2.12–2.80 Å
P ×2 at 0.2089 0.2500 0.6034; neighbours 4 O at 1.51–1.57 Å
C ×2 at 0.2468 0.7500 0.9249; neighbours 3 O at 1.27–1.32 Å
O ×2 at 0.7832 0.2500 0.9485; neighbours 1 C at 1.27 Å, 4 K at 2.73–3.43 Å
O ×2 at 0.0734 0.7500 0.8341; neighbours 1 C at 1.32 Å, 1 Sn at 2.19 Å, 3 K at 2.91–3.14 Å
O ×2 at 0.4378 0.7500 0.8812; neighbours 1 C at 1.28 Å, 3 K at 2.73–2.84 Å, 1 Sn at 2.80 Å
O ×4 at 0.1043 0.0732 0.6661; neighbours 1 P at 1.55 Å, 1 Sn at 2.35 Å, 2 K at 2.64–2.80 Å
O ×2 at 0.4538 0.2500 0.6351; neighbours 1 P at 1.51 Å, 3 K at 2.52–3.23 Å
O ×2 at 0.8490 0.7500 0.5560; neighbours 1 P at 1.57 Å, 1 Sn at 2.12 Å, 2 K at 2.67 Å
Volume 209.0 Å³ per formula unit, formation energy -27.79 eV per formula unit

LuAlB4
Space group Cmmm (No. 65), 24 atoms in the conventional cell
Cell: a = 7.255 Å, b = 9.256 Å, c = 3.473 Å
Lu ×4 at 0.0000 0.8008 0.0000; neighbours 14 B at 2.59–2.71 Å, 4 Al at 2.96–3.08 Å, 5 Lu at 3.47–3.75 Å
Al ×4 at 0.6807 0.0000 0.0000; neighbours 10 B at 2.26–2.34 Å, 1 Al at 2.62 Å, 4 Lu at 2.96–3.08 Å
B ×8 at 0.7229 0.8400 0.5000; neighbours 3 B at 1.71–1.86 Å, 2 Al at 2.30 Å, 4 Lu at 2.68–2.71 Å
B ×4 at 0.0000 0.5930 0.5000; neighbours 3 B at 1.72 Å, 4 Al at 2.34 Å, 2 Lu at 2.59 Å
B ×4 at 0.8792 0.0000 0.5000; neighbours 3 B at 1.75–1.86 Å, 2 Al at 2.26 Å, 4 Lu at 2.68 Å
Volume 58.3 Å³ per formula unit, formation energy -3.22 eV per formula unit